## Polymorphs of SbI3 (computed, ±7 meV/atom)

A) P2_1/c, 159.0 Å³ per formula unit, energy above the lowest 1 meV/atom; a = 7.229 Å, b = 10.609 Å, c = 8.815 Å, β = 109.8 °
   Sb (0.542, 0.326, 0.189): 3 I at 2.76–2.79 Å
   I (0.721, 0.559, 0.197): 1 Sb at 2.79 Å
   I (0.842, 0.252, 0.967): 1 Sb at 2.79 Å
   I (0.276, 0.083, 0.825): 1 Sb at 2.76 Å
B) R-3, 159.5 Å³ per formula unit, energy above the lowest 0 meV/atom; a = 7.360 Å, c = 20.403 Å
   Sb (0.000, 0.000, 0.825): 6 I at 2.90–3.15 Å
   I (0.336, 0.341, 0.920): 2 Sb at 2.90–3.15 Å


## Polymorphs of SbN2Br6 (±6 kJ/mol)

1) Fm-3m, 263.0 Å³ per formula unit, energy above the lowest 0.0 kJ/mol
   Sb: 6 Br at 2.54 Å
   Br: 1 Sb at 2.54 Å
2) Fm-3m, 263.7 Å³ per formula unit, energy above the lowest 0.0 kJ/mol
   Sb: 6 Br at 2.54 Å
   Br: 1 Sb at 2.54 Å


## Polymorphs of SbN2F5 (±5 kJ/mol)

1) P1, 145.2 Å³ per formula unit, energy above the lowest 9.9 kJ/mol
   Sb: 6 F at 1.83–2.05 Å
   N: 1 N at 1.10 Å
   F: 1 to 2 Sb at 1.83–2.05 Å

2) P2/c, 131.4 Å³ per formula unit, energy above the lowest 0.0 kJ/mol
   Sb: 6 F at 1.83–2.04 Å
   N: 1 N at 1.10 Å
   F: 1 to 2 Sb at 1.83–2.04 Å

3) P-1, 131.4 Å³ per formula unit, energy above the lowest 7.6 kJ/mol
   Sb: 6 F at 1.83–2.05 Å
   N: 1 N at 1.10 Å
   F: 1 to 2 Sb at 1.83–2.05 Å